Relaxed crystal structures (computed, from a machine-learned potential, ±0.05 eV/atom)

Li4Cu4Cl10O
Space group C2/c (No. 15), 76 atoms in the conventional cell
Cell: a = 16.031 Å, b = 13.950 Å, c = 6.945 Å, β = 97.52 °
Li ×8 at 0.2874 0.6799 0.6893; neighbours 5 Cl at 2.34–2.58 Å
Li ×8 at 0.2226 0.4193 0.6935; neighbours 5 Cl at 2.43–2.68 Å
Cu ×8 at 0.0783 0.6633 0.6516; neighbours 1 O at 1.92 Å, 3 Cl at 2.24–2.34 Å
Cu ×8 at 0.0736 0.8338 0.9143; neighbours 1 O at 1.94 Å, 4 Cl at 2.25–2.73 Å
Cl ×8 at 0.3231 0.5705 0.9430; neighbours 1 Cu at 2.25 Å, 2 Li at 2.34–2.52 Å
Cl ×8 at 0.1683 0.7934 0.6244; neighbours 2 Cu at 2.34–2.73 Å, 3 Li at 2.41–2.68 Å
Cl ×8 at 0.1704 0.4339 0.0333; neighbours 1 Cu at 2.24 Å, 3 Li at 2.43–2.61 Å
Cl ×8 at 0.1157 0.2912 0.6206; neighbours 1 Cu at 2.30 Å, 2 Li at 2.46–2.48 Å
Cl ×4 at 0.0000 0.9532 0.7500; neighbours 2 Cu at 2.26 Å
Cl ×4 at 0.0000 0.5441 0.7500; neighbours 2 Cu at 2.24 Å
O ×4 at 0.0000 0.7485 0.7500; neighbours 4 Cu at 1.92–1.94 Å
Volume 385.0 Å³ per formula unit, formation energy -1.281 eV/atom

Fe24N11
Space group C2/c (No. 15), 140 atoms in the conventional cell
Cell: a = 8.708 Å, b = 10.893 Å, c = 14.185 Å, β = 90.06 °
Fe ×8 at 0.8753 0.0636 0.4714; neighbours 3 N at 1.90–1.95 Å
Fe ×8 at 0.8731 0.0629 0.1385; neighbours 3 N at 1.87–1.95 Å
Fe ×8 at 0.8711 0.0634 0.8036; neighbours 3 N at 1.87–1.94 Å, 1 Fe at 2.67 Å
Fe ×8 at 0.6256 0.3119 0.3611; neighbours 3 N at 1.87–1.95 Å
Fe ×8 at 0.6257 0.1891 0.1944; neighbours 3 N at 1.87–1.95 Å
Fe ×8 at 0.6254 0.3132 0.0281; neighbours 3 N at 1.88–1.97 Å
Fe ×8 at 0.6228 0.1875 0.8584; neighbours 2 N at 1.90–1.92 Å, 6 Fe at 2.59–2.67 Å
Fe ×8 at 0.6229 0.3102 0.6975; neighbours 2 N at 1.89 Å, 4 Fe at 2.61–2.65 Å
Fe ×8 at 0.6226 0.1869 0.5295; neighbours 3 N at 1.87–1.94 Å, 1 Fe at 2.66 Å
Fe ×8 at 0.6239 0.0618 0.3602; neighbours 3 N at 1.87–1.94 Å, 1 Fe at 2.66 Å
Fe ×8 at 0.6245 0.0623 0.0278; neighbours 3 N at 1.87–1.96 Å
Fe ×8 at 0.6185 0.0677 0.6961; neighbours 2 N at 1.98–2.01 Å, 5 Fe at 2.57–2.66 Å
N ×8 at 0.7492 0.0678 0.2488; neighbours 6 Fe at 1.87–2.01 Å
N ×8 at 0.7493 0.0660 0.9157; neighbours 6 Fe at 1.88–1.95 Å
N ×8 at 0.7507 0.0682 0.5827; neighbours 6 Fe at 1.87–1.98 Å
N ×8 at 0.5009 0.1819 0.4171; neighbours 6 Fe at 1.87–1.97 Å
N ×4 at 0.5000 0.3183 0.2500; neighbours 6 Fe at 1.87–1.95 Å
N ×8 at 0.5001 0.3155 0.5869; neighbours 6 Fe at 1.87–1.96 Å
Volume 336.4 Å³ per formula unit, formation energy 0.034 eV/atom

Sr3CaMn2Ti2O12
Space group Cmm2 (No. 35), 80 atoms in the conventional cell
Cell: a = 10.814 Å, b = 10.815 Å, c = 7.656 Å
Sr ×4 at 0.0000 0.7478 0.2493; neighbours 12 O at 2.68–2.73 Å
Sr ×4 at 0.2523 0.0000 0.2488; neighbours 12 O at 2.68–2.74 Å
Sr ×4 at 0.2524 0.0000 0.7534; neighbours 12 O at 2.65–2.74 Å
Ca ×4 at 0.0000 0.7439 0.7590; neighbours 12 O at 2.57–2.79 Å
Ti ×4 at 0.2500 0.7500 0.5054; neighbours 6 O at 1.90–2.00 Å
Ti ×2 at 0.0000 0.0000 0.0008; neighbours 6 O at 1.89–1.94 Å
Ti ×2 at 0.0000 0.0000 0.5039; neighbours 6 O at 1.89–1.96 Å
Mn ×2 at 0.0000 0.5000 0.0023; neighbours 6 O at 1.86–1.95 Å
Mn ×4 at 0.2500 0.7500 0.0011; neighbours 6 O at 1.86–1.92 Å
Mn ×2 at 0.5000 0.0000 0.5047; neighbours 6 O at 1.86–1.98 Å
O ×8 at 0.8769 0.6260 0.9935; neighbours 2 Mn at 1.91 Å, 1 Ca at 2.57 Å, 3 Sr at 2.65–2.74 Å
O ×8 at 0.1265 0.8723 0.9968; neighbours 1 Mn at 1.88 Å, 1 Ti at 1.94 Å, 1 Ca at 2.67 Å, 3 Sr at 2.69–2.74 Å
O ×8 at 0.8777 0.6235 0.5016; neighbours 1 Mn at 1.88 Å, 1 Ti at 1.94 Å, 3 Sr at 2.70–2.71 Å, 1 Ca at 2.71 Å
O ×8 at 0.1253 0.8743 0.4999; neighbours 2 Ti at 1.90 Å, 3 Sr at 2.72–2.74 Å, 1 Ca at 2.79 Å
O ×2 at 0.5000 0.0000 0.2459; neighbours 2 Mn at 1.86–1.98 Å, 4 Sr at 2.68 Å
O ×4 at 0.2500 0.7500 0.2443; neighbours 1 Mn at 1.86 Å, 1 Ti at 2.00 Å, 4 Sr at 2.70 Å
O ×2 at 0.0000 0.5000 0.7480; neighbours 2 Mn at 1.86–1.95 Å, 2 Ca at 2.64 Å, 2 Sr at 2.68 Å
O ×4 at 0.7500 0.2500 0.7533; neighbours 1 Mn at 1.90 Å, 1 Ti at 1.90 Å, 2 Sr at 2.70 Å, 2 Ca at 2.70 Å
O ×2 at 0.0000 0.0000 0.2480; neighbours 2 Ti at 1.89–1.96 Å, 4 Sr at 2.73 Å
O ×2 at 0.0000 0.0000 0.7501; neighbours 2 Ti at 1.89–1.92 Å, 2 Sr at 2.73 Å, 2 Ca at 2.77 Å
Volume 223.9 Å³ per formula unit, formation energy -2.993 eV/atom

Ce2N6O27
Space group Pc (No. 7), 70 atoms in the conventional cell
Cell: a = 7.006 Å, b = 9.116 Å, c = 15.584 Å, β = 100.87 °
Ce ×2 at 0.2941 0.2432 0.0750; neighbours 10 O at 2.02–3.28 Å
Ce ×2 at 0.7060 0.7449 0.4249; neighbours 10 O at 2.02–3.23 Å
N ×2 at 0.1205 0.4417 0.9303; neighbours 3 O at 1.19–1.32 Å
N ×2 at 0.8796 0.9427 0.5699; neighbours 3 O at 1.19–1.32 Å
N ×2 at 0.6161 0.3547 0.1942; neighbours 3 O at 1.19–1.29 Å
N ×2 at 0.3835 0.8565 0.3060; neighbours 3 O at 1.19–1.29 Å
N ×2 at 0.3020 0.9367 0.0411; neighbours 3 O at 1.19–1.29 Å
N ×2 at 0.6986 0.4382 0.4585; neighbours 3 O at 1.19–1.29 Å
O ×2 at 0.0661 0.3032 0.9320; neighbours 1 N at 1.32 Å, 2 Ce at 2.54 Å
O ×2 at 0.9341 0.8042 0.5678; neighbours 1 N at 1.32 Å, 2 Ce at 2.54 Å
O ×2 at 0.2412 0.4805 0.9963; neighbours 1 N at 1.25 Å, 1 Ce at 2.48 Å
O ×2 at 0.7587 0.9818 0.5041; neighbours 1 N at 1.25 Å, 1 Ce at 2.48 Å
O ×2 at 0.0545 0.5193 0.8703; neighbours 1 N at 1.19 Å
O ×2 at 0.9457 0.0198 0.6300; neighbours 1 N at 1.19 Å
O ×2 at 0.4772 0.4366 0.1547; neighbours 1 N at 1.29 Å, 1 Ce at 2.39 Å
O ×2 at 0.5224 0.9383 0.3455; neighbours 1 N at 1.29 Å, 1 Ce at 2.39 Å
O ×2 at 0.5797 0.2169 0.1863; neighbours 1 N at 1.28 Å, 1 Ce at 2.40 Å
O ×2 at 0.4198 0.7186 0.3139; neighbours 1 N at 1.28 Å, 1 Ce at 2.40 Å
O ×2 at 0.7655 0.4027 0.2335; neighbours 1 N at 1.19 Å
O ×2 at 0.2341 0.9045 0.2667; neighbours 1 N at 1.19 Å
O ×2 at 0.1969 0.0278 0.9890; neighbours 1 N at 1.29 Å, 1 Ce at 2.40 Å
O ×2 at 0.8032 0.5292 0.5108; neighbours 1 N at 1.29 Å, 1 Ce at 2.40 Å
O ×2 at 0.3921 0.9968 0.1119; neighbours 1 N at 1.29 Å, 1 Ce at 2.39 Å
O ×2 at 0.6082 0.4985 0.3878; neighbours 1 N at 1.29 Å, 1 Ce at 2.39 Å
O ×2 at 0.3144 0.8100 0.0249; neighbours 1 N at 1.19 Å
O ×2 at 0.6871 0.3112 0.4744; neighbours 1 N at 1.19 Å
O ×2 at 0.5002 0.2496 0.0000; neighbours 2 Ce at 2.02 Å
O ×2 at 0.2004 0.2331 0.2447; neighbours 1 O at 1.21 Å, 1 Ce at 2.84 Å
O ×2 at 0.7982 0.7319 0.2549; neighbours 1 O at 1.21 Å, 1 Ce at 2.85 Å
O ×2 at 0.3044 0.2414 0.3156; neighbours 1 O at 1.21 Å
O ×2 at 0.6941 0.7394 0.1841; neighbours 1 O at 1.21 Å
O ×2 at 0.0975 0.5133 0.1666; neighbours 1 O at 1.21 Å, 1 Ce at 3.28 Å
O ×2 at 0.9028 0.0098 0.3343; neighbours 1 O at 1.20 Å, 1 Ce at 3.23 Å
O ×2 at 0.8968 0.1374 0.3537; neighbours 1 O at 1.20 Å
O ×2 at 0.1030 0.6402 0.1456; neighbours 1 O at 1.21 Å
Volume 488.7 Å³ per formula unit, formation energy -0.717 eV/atom

NaTl2RhF6
Space group Fm-3m (No. 225), 40 atoms in the conventional cell
Cell: a = 8.448 Å
Na ×4 at 0.0000 0.0000 0.0000; neighbours 6 F at 2.25 Å
Tl ×8 at 0.7500 0.7500 0.7500; neighbours 12 F at 2.99 Å
Rh ×4 at 0.0000 0.5000 0.0000; neighbours 6 F at 1.97 Å
F ×24 at 0.5000 0.0000 0.7666; neighbours 1 Rh at 1.97 Å, 1 Na at 2.25 Å, 4 Tl at 2.99 Å
Volume 150.7 Å³ per formula unit, formation energy -2.056 eV/atom
Same arrangement of atoms: Eu2YTaO6, CsRb2AuCl6, K2CuGdCl6, K2NdAuCl6

Tm2Mo4O15
Space group P2_1/c (No. 14), 42 atoms in the conventional cell
Cell: a = 6.727 Å, b = 9.520 Å, c = 10.457 Å, β = 105.42 °
Tm ×4 at 0.7875 0.5219 0.7238; neighbours 7 O at 2.22–2.32 Å
Mo ×4 at 0.0808 0.7440 0.5109; neighbours 4 O at 1.75–1.79 Å
Mo ×4 at 0.6192 0.9027 0.6570; neighbours 5 O at 1.74–2.45 Å
O ×4 at 0.6098 0.7202 0.6468; neighbours 1 Mo at 1.74 Å, 1 Tm at 2.26 Å
O ×4 at 0.9776 0.6251 0.6035; neighbours 1 Mo at 1.75 Å, 1 Tm at 2.24 Å
O ×4 at 0.7781 0.3458 0.5825; neighbours 1 Mo at 1.75 Å, 1 Tm at 2.22 Å
O ×2 at 0.5000 0.0000 0.5000; neighbours 2 Mo at 1.87 Å
O ×4 at 0.8784 0.6659 0.9000; neighbours 1 Mo at 1.76 Å, 1 Tm at 2.25 Å
O ×4 at 0.5554 0.9702 0.7964; neighbours 1 Mo at 1.75 Å, 1 Tm at 2.31 Å
O ×4 at 0.8800 0.9415 0.6827; neighbours 1 Mo at 1.74 Å, 1 Tm at 2.32 Å
O ×4 at 0.2479 0.8658 0.6183; neighbours 2 Mo at 1.79–2.45 Å, 1 Tm at 2.28 Å
Volume 322.8 Å³ per formula unit, formation energy -2.505 eV/atom


Relaxed crystal structures (±0.03 eV per atom)

LiV2O4
Space group P-1 (No. 2), 14 atoms in the conventional cell
Cell: a = 5.041 Å, b = 5.193 Å, c = 5.823 Å, α = 89.46 °, β = 89.39 °, γ = 89.91 °
Li ×2 at 0.8121 0.0609 0.7564
V ×1 at 0.0000 0.5000 0.0000
V ×2 at 0.4899 0.5190 0.7530
V ×1 at 0.0000 0.5000 0.5000
O ×2 at 0.3308 0.6978 0.0114
O ×2 at 0.8387 0.7042 0.7488
O ×2 at 0.1480 0.3042 0.7604
O ×2 at 0.3190 0.6927 0.4879
Volume 76.2 Å³ per formula unit, formation energy -17.11 eV per formula unit

Sc4Zr3O12
Space group P1 (No. 1), 95 atoms in the conventional cell
Cell: a = 6.121 Å, b = 6.155 Å, c = 29.575 Å, α = 90.08 °, β = 90.09 °, γ = 99.72 °
Zr: neighbours 6 to 7 O at 2.03–2.46 Å
Sc: neighbours 6 to 7 O at 2.05–2.72 Å
O: neighbours 1 to 3 Zr at 2.03–2.46 Å, 1 to 3 Sc at 2.05–2.72 Å
Volume 219.6 Å³ per formula unit, formation energy -73.74 eV per formula unit

KLiS
Space group P6_3/mmc (No. 194), 6 atoms in the conventional cell
Cell: a = 4.165 Å, c = 8.847 Å
K ×2 at 0.0000 0.0000 0.5000
Li ×2 at 0.6667 0.3333 0.2500
S ×2 at 0.3333 0.6667 0.2500
Volume 66.4 Å³ per formula unit, formation energy -4.18 eV per formula unit

Sr2CrSnO6
Space group I4/mmm (No. 139), 20 atoms in the conventional cell
Cell: a = 5.517 Å, c = 7.926 Å
Sr ×4 at 0.5000 0.0000 0.7500
Cr ×2 at 0.0000 0.0000 0.0000
Sn ×2 at 0.5000 0.5000 0.0000
O ×8 at 0.7406 0.7406 0.5000
O ×4 at 0.5000 0.5000 0.7463
Volume 120.6 Å³ per formula unit, formation energy -25.80 eV per formula unit
Same arrangement of atoms: Rb2LiMnF6, Sr2CoSbO6, Rb2LiPdF6, Ba2CrSnO6